Relaxed crystal structure (computed, machine-learned potential, ±0.05 eV/atom)

Ce3Pd20Ge6
Space group Fm-3m (No. 225), 116 atoms in the conventional cell
Cell: a = 12.373 Å
Ce ×4 at 0.5000 0.0000 0.0000; neighbours 12 Pd at 3.05 Å, 6 Ge at 3.32 Å
Ce ×8 at 0.2500 0.2500 0.7500; neighbours 16 Pd at 2.84–3.37 Å
Ge ×24 at 0.5000 0.2684 0.0000; neighbours 8 Pd at 2.45–2.49 Å, 1 Ce at 3.32 Å
Pd ×32 at 0.8826 0.1174 0.1174; neighbours 3 Ge at 2.49 Å, 1 Ce at 2.84 Å, 9 Pd at 2.91–3.04 Å
Pd ×48 at 0.3258 0.1742 0.0000; neighbours 2 Ge at 2.45 Å, 9 Pd at 2.65–3.05 Å, 3 Ce at 3.05–3.37 Å
Volume 473.5 Å³ per formula unit, formation energy -0.742 eV/atom


Relaxed crystal structures (±0.05 eV per atom)

CePd2Ge
Space group Pnma (No. 62), 16 atoms in the conventional cell
Cell: a = 7.707 Å, b = 6.892 Å, c = 5.629 Å
Ce ×4 at 0.4599 0.2500 0.8483
Ge ×4 at 0.1185 0.2500 0.1576
Pd ×8 at 0.3231 0.0503 0.4087
Volume 74.7 Å³ per formula unit, formation energy -3.83 eV per formula unit

CePdGe
Space group C2/m (No. 12), 12 atoms in the conventional cell
Cell: a = 10.346 Å, b = 4.430 Å, c = 7.280 Å, β = 132.46 °
Ce ×4 at 0.9570 0.5000 0.6950
Ge ×4 at 0.6586 0.5000 0.1000
Pd ×4 at 0.8208 0.0000 0.2762
Volume 61.5 Å³ per formula unit, formation energy -2.89 eV per formula unit

CePdGe
Space group Pnma (No. 62), 36 atoms in the conventional cell
Cell: a = 21.564 Å, b = 4.442 Å, c = 7.633 Å
Ce ×4 at 0.3331 0.7500 0.2874
Ce ×4 at 0.1663 0.7500 0.2077
Ce ×4 at 0.0017 0.7500 0.2826
Ge ×4 at 0.3979 0.7500 0.9125
Ge ×4 at 0.2679 0.7500 0.9112
Ge ×4 at 0.0726 0.7500 0.9083
Pd ×4 at 0.5935 0.7500 0.9227
Pd ×4 at 0.7377 0.7500 0.9201
Pd ×4 at 0.9335 0.7500 0.9175
Volume 60.9 Å³ per formula unit, formation energy -3.18 eV per formula unit

CePd2SiGe
Space group I4mm (No. 107), 10 atoms in the conventional cell
Cell: a = 4.222 Å, c = 10.032 Å
Ce ×2 at 0.5000 0.5000 0.4999
Si ×2 at 0.0000 0.0000 0.3754
Ge ×2 at 0.5000 0.5000 0.1158
Pd ×4 at 0.0000 0.5000 0.2545
Volume 89.4 Å³ per formula unit, formation energy -4.84 eV per formula unit
Same arrangement of atoms: CeRh2SiGe, CeCu2SiGe, EuNi2SiGe, LaNi2GeP

CePtGe2
Space group Immm (No. 71), 32 atoms in the conventional cell
Cell: a = 4.402 Å, b = 8.739 Å, c = 16.478 Å
Ce ×4 at 0.0000 0.2543 0.0000
Ce ×4 at 0.5000 0.0000 0.2968
Ge ×4 at 0.0000 0.5000 0.4256
Ge ×4 at 0.0000 0.0000 0.4259
Ge ×8 at 0.0000 0.8495 0.1980
Pt ×8 at 0.0000 0.7477 0.3504
Volume 79.2 Å³ per formula unit, formation energy -3.96 eV per formula unit

CePtGe
Space group C2/m (No. 12), 12 atoms in the conventional cell
Cell: a = 10.469 Å, b = 4.375 Å, c = 7.268 Å, β = 132.41 °
Ce ×4 at 0.9506 0.5000 0.6866
Ge ×4 at 0.6598 0.5000 0.0890
Pt ×4 at 0.8215 0.0000 0.2805
Volume 61.4 Å³ per formula unit, formation energy -3.31 eV per formula unit